# Crystal structure (calculated, ±0.7 kcal/mol per atom)

### Li4Mn3Cr3V2O16
Space group P1 (No. 1), 28 atoms in the conventional cell
Cell: a = 5.719 Å, b = 5.738 Å, c = 9.292 Å, α = 89.12 °, β = 89.93 °, γ = 60.92 °
Li ×1 at 0.3350 0.3192 0.1018
Li ×1 at 0.0049 0.0032 0.0060
Li ×1 at 0.9953 0.0106 0.5052
Li ×1 at 0.6632 0.6640 0.6040
Mn ×1 at 0.1699 0.1701 0.7860
Mn ×1 at 0.3379 0.8237 0.2856
Mn ×1 at 0.8225 0.3463 0.2819
V ×1 at 0.3259 0.3349 0.5102
V ×1 at 0.6748 0.6707 0.0085
Cr ×1 at 0.1757 0.6570 0.7855
Cr ×1 at 0.6602 0.1723 0.7843
Cr ×1 at 0.8271 0.8341 0.2878
O ×1 at 0.1643 0.6801 0.4065
O ×1 at 0.4766 0.4791 0.6554
O ×1 at 0.3320 0.3237 0.8946
O ×1 at 0.0038 0.0033 0.6912
O ×1 at 0.0009 0.0132 0.1935
O ×1 at 0.6656 0.1754 0.4001
O ×1 at 0.0369 0.4742 0.6630
O ×1 at 0.4716 0.0388 0.6600
O ×1 at 0.8348 0.8236 0.9078
O ×1 at 0.1507 0.2058 0.4100
O ×1 at 0.5179 0.9522 0.1577
O ×1 at 0.9642 0.5183 0.1636
O ×1 at 0.6627 0.6567 0.3924
O ×1 at 0.3345 0.8336 0.9025
O ×1 at 0.5470 0.4879 0.1481
O ×1 at 0.8438 0.3280 0.8989
Volume 266.4 Å³ per formula unit, formation energy -1475 kcal/mol